Relaxed crystal structure (computed, ±0.03 eV/atom)

### Nb4O5
Space group P4_2/nmc (No. 137), 18 atoms in the conventional cell
Cell: a = 6.648 Å, c = 4.765 Å
Nb ×8; neighbours 5 O at 2.07–2.19 Å, 1 Nb at 2.72 Å
O ×8; neighbours 4 Nb at 2.07–2.14 Å
O ×2; neighbours 4 Nb at 2.19 Å
Volume 105.3 Å³ per formula unit, formation energy −2.376 eV/atom